Polymorphs of MgZn2Fe2O6 (calculated, ±7 kJ/mol)

A) R3, 111.2 Å³ per formula unit, relative energy 61.0 kJ/mol; a = 5.118 Å, c = 14.700 Å
   Mg (0.333, 0.667, 0.369): 6 O at 1.99–2.35 Å
   Zn (0.000, 0.000, 0.514): 6 O at 2.04–2.22 Å
   Zn (0.000, 0.000, 0.344): 6 O at 2.05–2.09 Å
   Fe (0.333, 0.667, 0.645): 6 O at 1.94–2.21 Å
   Fe (0.667, 0.333, 0.500): 6 O at 1.96–2.13 Å
   O (0.338, 0.323, 0.591): 2 Fe at 1.94–2.13 Å, 2 Zn at 2.04–2.09 Å, 1 Mg at 2.35 Å
   O (0.962, 0.317, 0.419): 2 Fe at 1.96–2.21 Å, 1 Mg at 1.99 Å, 2 Zn at 2.05–2.22 Å
B) R-3, 110.8 Å³ per formula unit, relative energy 48.7 kJ/mol; a = 5.078 Å, c = 14.880 Å
   Mg (0.333, 0.667, 0.167): 6 O at 2.03 Å
   Zn (0.000, 0.000, 0.328): 6 O at 2.06–2.21 Å
   Fe (0.000, 0.000, 0.141): 6 O at 1.93–2.22 Å
   O (0.992, 0.647, 0.090): 2 Fe at 1.93–2.22 Å, 1 Mg at 2.03 Å, 2 Zn at 2.06–2.21 Å
C) R-3, 113.2 Å³ per formula unit, relative energy 0.0 kJ/mol; a = 5.141 Å, c = 14.835 Å
   Mg (0.000, 0.000, 0.000): 6 O at 2.05 Å
   Zn (0.333, 0.667, 0.055): 3 O at 1.94 Å
   Fe (0.000, 0.000, 0.181): 6 O at 1.95–2.12 Å
   O (0.973, 0.677, 0.086): 1 Zn at 1.94 Å, 2 Fe at 1.95–2.12 Å, 1 Mg at 2.05 Å